## Reactions of solids, 0 K (calculated, machine-learned potential)

Cs2O + CaTe -> Cs2Te + CaO
Formation energies (kJ/mol): Cs2O -339; CaTe -366; Cs2Te -355; CaO -635.
ΔE = 1×(-355) + 1×(-635) − 1×(-339) − 1×(-366) = -285 ± 14 kJ/mol

2 BaSe + HfF4 -> 2 BaF2 + HfSe2
Formation energies (kJ/mol): BaSe -462.1; HfF4 -1941.1; BaF2 -1213.9; HfSe2 -444.5.
ΔE = 2×(-1213.9) + 1×(-444.5) − 2×(-462.1) − 1×(-1941.1) ≈ -7 ± 30 kJ/mol

3 CdSe + Ga2Te3 -> 3 CdTe + Ga2Se3
Formation energies (kJ/mol): CdSe -145.34; Ga2Te3 -197.24; CdTe -102.53; Ga2Se3 -358.11.
ΔE = 3×(-102.53) + 1×(-358.11) − 3×(-145.34) − 1×(-197.24) ≈ -32 ± 30 kJ/mol

3 ZnBr2 + Nd2Se3 -> 3 ZnSe + 2 NdBr3
Formation energies (kJ/mol): ZnBr2 -320.4; Nd2Se3 -1063.9; ZnSe -178.1; NdBr3 -841.7.
ΔE = 3×(-178.1) + 2×(-841.7) − 3×(-320.4) − 1×(-1063.9) ≈ -193 ± 40 kJ/mol

3 BaF2 + 2 NdI3 -> 3 BaI2 + 2 NdF3
Formation energies (kJ/mol): BaF2 -1213.90; NdI3 -593.87; BaI2 -610.22; NdF3 -1699.15.
ΔE = 3×(-610.22) + 2×(-1699.15) − 3×(-1213.90) − 2×(-593.87) ≈ -400 ± 12 kJ/mol

Cs2S + CaI2 -> 2 CsI + CaS
Formation energies (kJ/mol): Cs2S -361; CaI2 -537; CsI -348; CaS -475.
ΔE = 2×(-348) + 1×(-475) − 1×(-361) − 1×(-537) = -273 ± 13 kJ/mol


La2Se3 + Lu2S3 = La2S3 + Lu2Se3   4 ± 7 kcal/mol
2 AgF + BeCl2 = 2 AgCl + BeF2   -91 ± 1.2 kcal/mol
Cd3N2 + Ga2Te3 = 3 CdTe + 2 GaN   -144 ± 8 kcal/mol
BeBr2 + CaSe = BeSe + CaBr2   -18 ± 3 kcal/mol
Ga2O3 + Lu2Te3 = Ga2Te3 + Lu2O3   -61 ± 7 kcal/mol
CaBr2 + BaF2 = CaF2 + BaBr2   -23 ± 1 kcal/mol